## Relaxed crystal structures (calculated, ±5 kJ/mol per atom)

Hg2SnS2Br2
Space group P2_1/c (No. 14), 28 atoms in the conventional cell
Cell: a = 9.312 Å, b = 8.018 Å, c = 12.387 Å, β = 123.94 °
Sn ×4 at 0.3580 0.4136 0.5797; neighbours 3 Br at 2.81–2.94 Å, 3 S at 2.90–3.20 Å
Hg ×4 at 0.2596 0.5545 0.8885; neighbours 2 S at 2.35 Å, 3 Br at 3.24–3.31 Å
Hg ×4 at 0.0854 0.8176 0.6231; neighbours 3 S at 2.36–2.94 Å, 2 Br at 3.34–3.39 Å
S ×4 at 0.3522 0.6835 0.7671; neighbours 2 Hg at 2.35 Å, 2 Sn at 2.93–3.20 Å
S ×4 at 0.2010 0.4148 0.0266; neighbours 3 Hg at 2.35–2.94 Å, 1 Sn at 2.90 Å
Br ×4 at 0.0583 0.6060 0.3804; neighbours 1 Sn at 2.93 Å, 4 Hg at 3.24–3.39 Å
Br ×4 at 0.3963 0.3228 0.3776; neighbours 2 Sn at 2.81–2.94 Å, 1 Hg at 3.31 Å
Volume 191.8 Å³ per formula unit, formation energy -340 kJ/mol

Li8NiO4F2
Space group P-1 (No. 2), 15 atoms in the conventional cell
Cell: a = 5.321 Å, b = 5.376 Å, c = 5.904 Å, α = 63.68 °, β = 63.28 °, γ = 61.05 °
Li ×2 at 0.4643 0.7563 0.6636; neighbours 2 O at 1.86–1.87 Å, 2 F at 1.88–1.94 Å
Li ×2 at 0.2153 0.8909 0.3529; neighbours 3 O at 1.84–2.08 Å, 1 F at 1.87 Å
Li ×2 at 0.8942 0.5153 0.3662; neighbours 3 O at 1.87–2.01 Å, 1 F at 1.92 Å
Li ×2 at 0.2854 0.4076 0.9987; neighbours 4 O at 1.94–2.23 Å
Ni ×1 at 0.0000 0.0000 0.0000; neighbours 4 O at 2.08–2.11 Å, 2 F at 2.21 Å
O ×2 at 0.0749 0.7606 0.7647; neighbours 6 Li at 1.84–2.14 Å, 1 Ni at 2.08 Å
O ×2 at 0.7561 0.3930 0.7650; neighbours 6 Li at 1.86–2.23 Å, 1 Ni at 2.11 Å
F ×2 at 0.5918 0.8990 0.2805; neighbours 4 Li at 1.87–1.94 Å, 1 Ni at 2.21 Å
Volume 126.4 Å³ per formula unit, formation energy -3150 kJ/mol

V2H3O5
Space group Cm (No. 8), 20 atoms in the conventional cell
Cell: a = 12.168 Å, b = 3.001 Å, c = 4.779 Å, β = 99.35 °
V ×2 at 0.6444 0.5000 0.4053; neighbours 6 O at 1.95–2.05 Å
V ×2 at 0.8677 0.0000 0.5996; neighbours 6 O at 1.66–2.07 Å
H ×2 at 0.6414 0.0000 0.9571; neighbours 1 O at 0.99 Å
H ×2 at 0.9713 0.5000 0.9760; neighbours 1 O at 1.00 Å
H ×2 at 0.8308 0.5000 0.1440; neighbours 1 O at 1.00 Å
O ×2 at 0.9939 0.0000 0.5114; neighbours 2 V at 1.66–1.98 Å
O ×2 at 0.6003 0.0000 0.1193; neighbours 1 H at 0.99 Å, 2 V at 2.04 Å
O ×2 at 0.8919 0.5000 0.8784; neighbours 1 H at 1.00 Å, 2 V at 2.00 Å
O ×2 at 0.8059 0.5000 0.3335; neighbours 1 H at 1.00 Å, 3 V at 2.03–2.05 Å
O ×2 at 0.7018 0.0000 0.6474; neighbours 3 V at 1.95–2.07 Å
Volume 86.1 Å³ per formula unit, formation energy -1838 kJ/mol

---

## Relaxed crystal structure (±3 kJ/mol per atom)

Li2MnO3
Space group C2/m (No. 12), 24 atoms in the conventional cell
Cell: a = 4.899 Å, b = 8.473 Å, c = 4.982 Å, β = 109.42 °
Li ×2 at 0.5000 0.0000 0.5000
Li ×2 at 0.0000 0.0000 0.0000
Li ×4 at 0.5000 0.1605 0.0000
Mn ×4 at 0.5000 0.6672 0.5000
O ×4 at 0.2196 0.0000 0.7281
O ×8 at 0.7540 0.8216 0.7246
Volume 48.8 Å³ per formula unit, formation energy -1280 kJ/mol